Relaxed crystal structure (calculated, from a machine-learned potential, ±0.03 eV/atom)

### Li4Co2MnO7
Space group Cm (No. 8), 56 atoms in the conventional cell
Cell: a = 14.788 Å, b = 2.809 Å, c = 12.317 Å, β = 118.11 °
Li ×2 at 0.7049 0.5000 0.0458
Li ×2 at 0.0765 0.0000 0.3628
Li ×2 at 0.9400 0.0000 0.6607
Li ×2 at 0.2762 0.5000 0.9167
Li ×2 at 0.6399 0.0000 0.2143
Li ×2 at 0.0070 0.5000 0.5110
Li ×2 at 0.3566 0.0000 0.7833
Li ×2 at 0.0736 0.5000 0.8530
Mn ×2 at 0.0003 0.0000 0.9946
Mn ×2 at 0.8563 0.0000 0.2861
Co ×2 at 0.2146 0.5000 0.5715
Co ×2 at 0.9291 0.5000 0.1447
Co ×2 at 0.7863 0.5000 0.4303
Co ×2 at 0.1418 0.0000 0.7163
O ×2 at 0.5971 0.0000 0.0355
O ×2 at 0.9545 0.5000 0.3142
O ×2 at 0.8105 0.5000 0.5951
O ×2 at 0.1783 0.0000 0.8808
O ×2 at 0.0247 0.0000 0.1725
O ×2 at 0.8825 0.0000 0.4526
O ×2 at 0.2379 0.5000 0.7360
O ×2 at 0.8321 0.0000 0.1199
O ×2 at 0.1908 0.5000 0.4032
O ×2 at 0.0452 0.5000 0.6810
O ×2 at 0.4046 0.0000 0.9795
O ×2 at 0.7593 0.5000 0.2591
O ×2 at 0.1180 0.0000 0.5436
O ×2 at 0.9622 0.0000 0.8360
Volume 112.8 Å³ per formula unit, formation energy -1.893 eV/atom